## Relaxed crystal structure (computed, ±0.03 eV/atom)

### CuZr4S8
Space group F-43m (No. 216), 52 atoms in the conventional cell
Cell: a = 10.346 Å
Zr ×16 at 0.3776 0.6224 0.6224; neighbours 6 S at 2.54–2.58 Å
Cu ×4 at 0.5000 0.5000 0.0000; neighbours 4 S at 2.30 Å
S ×16 at 0.6281 0.3719 0.8719; neighbours 1 Cu at 2.30 Å, 3 Zr at 2.58 Å
S ×16 at 0.1233 0.3767 0.8767; neighbours 3 Zr at 2.54 Å
Volume 276.9 Å³ per formula unit, formation energy -1.623 eV/atom

---

## Relaxed crystal structures (±0.05 eV per atom)

ErBH4
Space group Imm2 (No. 44), 36 atoms in the conventional cell
Cell: a = 3.953 Å, b = 11.800 Å, c = 5.600 Å
Er ×2 at 0.0000 0.5000 0.4331; neighbours 12 H at 2.23–2.38 Å, 6 B at 2.79–2.82 Å
Er ×4 at 0.0000 0.8429 0.4566; neighbours 12 H at 2.20–2.49 Å, 6 B at 2.71–2.84 Å
B ×2 at 0.5000 0.0000 0.4350; neighbours 4 H at 1.27–1.29 Å, 6 Er at 2.71–2.81 Å
B ×4 at 0.0000 0.8301 0.9535; neighbours 4 H at 1.25 Å, 6 Er at 2.79–2.84 Å
H ×4 at 0.5000 0.9111 0.3064; neighbours 1 B at 1.27 Å, 3 Er at 2.29–2.34 Å
H ×4 at 0.7438 0.5000 0.0782; neighbours 1 B at 1.29 Å, 3 Er at 2.20–2.23 Å
H ×8 at 0.7446 0.8339 0.8225; neighbours 1 B at 1.25 Å, 3 Er at 2.27–2.42 Å
H ×4 at 0.0000 0.9152 0.0872; neighbours 1 B at 1.25 Å, 3 Er at 2.24–2.38 Å
H ×4 at 0.0000 0.7396 0.0687; neighbours 1 B at 1.25 Å, 3 Er at 2.29–2.49 Å
Volume 43.5 Å³ per formula unit, formation energy −1.25 eV per formula unit

---

Na6Fe2C4SO16
Space group Fd-3 (No. 203), 232 atoms in the conventional cell, origin choice 2
Cell: a = 13.831 Å
Na ×48 at 0.6250 0.6250 0.9095; neighbours 6 O at 2.35–2.45 Å
Fe ×16 at 0.0000 0.0000 0.5000; neighbours 6 O at 2.13 Å
C ×32 at 0.0304 0.0304 0.7196; neighbours 3 O at 1.28 Å
S ×8 at 0.8750 0.3750 0.3750; neighbours 4 O at 1.48 Å
O ×96 at 0.7205 0.8997 0.4819; neighbours 1 C at 1.28 Å, 1 Fe at 2.13 Å, 2 Na at 2.35–2.38 Å
O ×32 at 0.4367 0.8133 0.3133; neighbours 1 S at 1.48 Å, 3 Na at 2.45 Å
Volume 330.7 Å³ per formula unit, formation energy −54.34 eV per formula unit
Same arrangement of atoms: Li6Ni2C4SO16, Na6V2C4SO16, Na6Sn2B4SO16, Li6Co2C4SO16

---

Nd2Zn5Sn
Space group Cmcm (No. 63), 32 atoms in the conventional cell
Cell: a = 4.436 Å, b = 16.354 Å, c = 8.994 Å
Nd ×4 at 0.0000 0.2954 0.2500; neighbours 13 Zn at 3.11–3.32 Å, 2 Sn at 3.31 Å, 4 Nd at 4.03–4.44 Å
Nd ×4 at 0.0000 0.5000 0.5000; neighbours 10 Zn at 3.19–3.60 Å, 4 Sn at 3.28 Å, 6 Nd at 4.03–4.50 Å
Zn ×8 at 0.5000 0.1859 0.3919; neighbours 6 Zn at 2.54–2.88 Å, 4 Nd at 3.12–3.23 Å
Zn ×8 at 0.5000 0.3442 0.4827; neighbours 4 Zn at 2.54–2.71 Å, 1 Sn at 2.67 Å, 5 Nd at 3.15–3.38 Å
Zn ×4 at 0.0000 0.1055 0.2500; neighbours 6 Zn at 2.54–2.88 Å, 1 Sn at 2.62 Å, 5 Nd at 3.11–3.60 Å
Sn ×4 at 0.5000 0.4453 0.2500; neighbours 3 Zn at 2.62–2.67 Å, 6 Nd at 3.28–3.31 Å
Volume 163.1 Å³ per formula unit, formation energy −4.06 eV per formula unit

---

BaFeF5
Space group I4/m (No. 87), 112 atoms in the conventional cell
Cell: a = 14.856 Å, c = 7.626 Å
Ba ×8 at 0.5519 0.7180 0.5000; neighbours 11 F at 2.56–3.33 Å
Ba ×8 at 0.2448 0.0688 0.5000; neighbours 9 F at 2.63–2.89 Å
Fe ×4 at 0.5000 0.5000 0.7523; neighbours 6 F at 1.89–1.92 Å
Fe ×4 at 0.5000 0.0000 0.0000; neighbours 6 F at 1.91 Å
Fe ×8 at 0.3333 0.1833 0.0000; neighbours 6 F at 1.90–1.96 Å
F ×2 at 0.5000 0.5000 0.5000; neighbours 2 Fe at 1.92 Å, 4 Ba at 3.33 Å
F ×2 at 0.5000 0.5000 0.0000; neighbours 2 Fe at 1.89 Å
F ×16 at 0.1183 0.0487 0.2380; neighbours 1 Fe at 1.90 Å, 3 Ba at 2.76–3.25 Å
F ×4 at 0.5000 0.0000 0.2500; neighbours 2 Fe at 1.91 Å
F ×8 at 0.4480 0.1175 0.0000; neighbours 2 Fe at 1.91–1.96 Å, 1 Ba at 2.72 Å
F ×8 at 0.4329 0.1103 0.5000; neighbours 1 Fe at 1.92 Å, 2 Ba at 2.56–2.86 Å
F ×16 at 0.3947 0.2586 0.1693; neighbours 1 Fe at 1.94 Å, 2 Ba at 2.67–2.89 Å
F ×16 at 0.2896 0.0997 0.1712; neighbours 1 Fe at 1.92 Å, 2 Ba at 2.63–2.81 Å
F ×8 at 0.7277 0.7556 0.5000; neighbours 1 Fe at 1.90 Å, 2 Ba at 2.64–2.67 Å
Volume 105.2 Å³ per formula unit, formation energy −23.20 eV per formula unit
Same arrangement of atoms: SrAlF5

---

ZrH3
Space group Pm-3m (No. 221), 4 atoms in the conventional cell
Cell: a = 3.088 Å
Zr ×1 at 0.5000 0.5000 0.5000; neighbours 12 H at 2.18 Å
H ×3 at 0.5000 0.0000 0.0000; neighbours 4 Zr at 2.18 Å
Volume 29.5 Å³ per formula unit, formation energy −1.12 eV per formula unit
Same arrangement of atoms: Ce3Cl, Th3S, Ga3Bi

---

SrZn2Ge2
Space group I4/mmm (No. 139), 10 atoms in the conventional cell
Cell: a = 4.363 Å, c = 10.595 Å
Sr ×2 at 0.5000 0.5000 0.5000; neighbours 8 Ge at 3.34 Å, 8 Zn at 3.43 Å, 4 Sr at 4.36 Å
Zn ×4 at 0.0000 0.5000 0.7500; neighbours 4 Ge at 2.58 Å, 4 Sr at 3.43 Å
Ge ×4 at 0.0000 0.0000 0.6199; neighbours 1 Ge at 2.54 Å, 4 Zn at 2.58 Å, 4 Sr at 3.34 Å
Volume 100.8 Å³ per formula unit, formation energy −2.05 eV per formula unit